Relaxed crystal structures (calculated, ±0.03 eV/atom)

### LiFeCPO7
Space group P2_1/m (No. 11), 22 atoms in the conventional cell
Cell: a = 5.011 Å, b = 6.287 Å, c = 8.327 Å, β = 94.45 °
Li ×2 at 0.1509 0.2500 0.1088; neighbours 4 O at 1.93–2.04 Å
Fe ×2 at 0.2146 0.7500 0.3356; neighbours 6 O at 1.83–2.15 Å
P ×2 at 0.2585 0.2500 0.4187; neighbours 4 O at 1.52 Å
C ×2 at 0.3649 0.7500 0.0626; neighbours 3 O at 1.22–1.32 Å
O ×2 at 0.1117 0.7500 0.0798; neighbours 1 C at 1.29 Å, 1 Li at 1.97 Å, 1 Fe at 2.15 Å
O ×2 at 0.5214 0.2500 0.0620; neighbours 1 C at 1.22 Å, 1 Li at 1.93 Å
O ×2 at 0.5040 0.7500 0.2043; neighbours 1 C at 1.32 Å, 1 Fe at 1.88 Å
O ×4 at 0.1904 0.0604 0.3077; neighbours 1 P at 1.53 Å, 1 Fe at 1.97 Å, 1 Li at 2.04 Å
O ×2 at 0.8989 0.7500 0.4319; neighbours 1 P at 1.52 Å, 1 Fe at 1.83 Å
O ×2 at 0.5571 0.2500 0.4760; neighbours 1 P at 1.54 Å, 1 Fe at 1.87 Å
Volume 130.8 Å³ per formula unit, formation energy -1.853 eV/atom

---

### Li2FeCPO7
Space group P2_1/c (No. 14), 48 atoms in the conventional cell
Cell: a = 8.222 Å, b = 6.349 Å, c = 10.003 Å, β = 95.97 °
Li ×4 at 0.9012 0.7404 0.1507; neighbours 4 O at 1.90–2.12 Å
Li ×4 at 0.7259 0.5320 0.8899; neighbours 5 O at 1.93–2.25 Å
Fe ×4 at 0.6726 0.2423 0.1460; neighbours 6 O at 1.95–2.12 Å
P ×4 at 0.5832 0.7373 0.1184; neighbours 4 O at 1.52–1.54 Å
C ×4 at 0.9544 0.2609 0.0814; neighbours 3 O at 1.25–1.30 Å
O ×4 at 0.9271 0.2383 0.2064; neighbours 1 C at 1.30 Å, 1 Li at 1.90 Å, 1 Fe at 2.12 Å
O ×4 at 0.9062 0.7123 0.9558; neighbours 1 C at 1.25 Å, 2 Li at 1.93–1.96 Å
O ×4 at 0.8238 0.2560 0.9971; neighbours 1 C at 1.30 Å, 1 Fe at 2.04 Å, 1 Li at 2.16 Å
O ×4 at 0.6901 0.9276 0.1653; neighbours 1 P at 1.54 Å, 1 Fe at 2.01 Å, 2 Li at 2.12–2.25 Å
O ×4 at 0.6984 0.5510 0.1529; neighbours 1 P at 1.53 Å, 1 Fe at 1.97 Å, 1 Li at 2.06 Å
O ×4 at 0.5728 0.2792 0.8138; neighbours 1 P at 1.52 Å, 1 Fe at 1.95 Å, 1 Li at 2.13 Å
O ×4 at 0.5378 0.7398 0.9650; neighbours 1 P at 1.54 Å, 1 Fe at 1.96 Å, 1 Li at 2.22 Å
Volume 129.8 Å³ per formula unit, formation energy -2.154 eV/atom

---

### Li2FeCPO7
Space group P1 (No. 1), 48 atoms in the conventional cell
Cell: a = 6.339 Å, b = 8.226 Å, c = 9.979 Å, α = 96.12 °, β = 90.92 °, γ = 91.47 °
Li ×1 at 0.7498 0.9001 0.4010; neighbours 4 O at 1.90–2.17 Å
Li ×1 at 0.7295 0.8989 0.9066; neighbours 4 O at 1.90–2.09 Å
Li ×1 at 0.9658 0.7281 0.1361; neighbours 5 O at 1.96–2.23 Å
Li ×1 at 0.5372 0.7257 0.6528; neighbours 4 O at 1.94–2.20 Å
Li ×1 at 0.0575 0.2663 0.3590; neighbours 4 O at 1.93–2.07 Å
Li ×1 at 0.0405 0.2693 0.8650; neighbours 5 O at 1.96–2.31 Å
Li ×1 at 0.2819 0.0992 0.0997; neighbours 4 O at 1.91–2.19 Å
Li ×1 at 0.2887 0.0864 0.6065; neighbours 3 O at 1.89–1.95 Å
Fe ×1 at 0.2461 0.6705 0.3997; neighbours 6 O at 1.96–2.11 Å
Fe ×1 at 0.2405 0.6705 0.8947; neighbours 6 O at 1.93–2.11 Å
Fe ×1 at 0.7450 0.3299 0.1032; neighbours 6 O at 1.93–2.11 Å
Fe ×1 at 0.7422 0.3292 0.5962; neighbours 6 O at 1.91–2.12 Å
P ×1 at 0.7475 0.5836 0.3667; neighbours 4 O at 1.51–1.55 Å
P ×1 at 0.7457 0.5800 0.8653; neighbours 4 O at 1.51–1.55 Å
P ×1 at 0.2408 0.4177 0.1312; neighbours 4 O at 1.52–1.54 Å
P ×1 at 0.2490 0.4171 0.6293; neighbours 4 O at 1.53–1.54 Å
C ×1 at 0.2369 0.9504 0.3311; neighbours 3 O at 1.25–1.30 Å
C ×1 at 0.2435 0.9540 0.8343; neighbours 3 O at 1.25–1.30 Å
C ×1 at 0.7750 0.0497 0.1706; neighbours 3 O at 1.25–1.30 Å
C ×1 at 0.7501 0.0509 0.6693; neighbours 3 O at 1.25–1.30 Å
O ×1 at 0.2554 0.9253 0.4572; neighbours 1 C at 1.30 Å, 1 Li at 1.89 Å, 1 Fe at 2.11 Å
O ×1 at 0.7945 0.9105 0.2084; neighbours 1 C at 1.25 Å, 2 Li at 1.96 Å
O ×1 at 0.2455 0.9237 0.9596; neighbours 1 C at 1.30 Å, 1 Li at 1.91 Å, 1 Fe at 2.11 Å
O ×1 at 0.2211 0.8178 0.2491; neighbours 1 C at 1.29 Å, 1 Li at 2.03 Å, 1 Fe at 2.04 Å
O ×1 at 0.7150 0.9160 0.7137; neighbours 1 C at 1.25 Å, 2 Li at 1.94 Å
O ×1 at 0.2588 0.8254 0.7482; neighbours 1 C at 1.30 Å, 1 Fe at 2.04 Å, 1 Li at 2.16 Å
O ×1 at 0.9391 0.6879 0.4237; neighbours 1 P at 1.53 Å, 1 Fe at 1.97 Å, 1 Li at 2.17 Å
O ×1 at 0.5622 0.6989 0.3936; neighbours 1 P at 1.54 Å, 1 Li at 2.01 Å, 1 Fe at 2.01 Å
O ×1 at 0.9271 0.7011 0.9167; neighbours 1 P at 1.55 Å, 1 Fe at 2.02 Å, 2 Li at 2.09–2.19 Å
O ×1 at 0.5499 0.6821 0.8956; neighbours 1 P at 1.53 Å, 1 Fe at 1.96 Å, 1 Li at 2.08 Å
O ×1 at 0.2336 0.5732 0.0627; neighbours 1 P at 1.52 Å, 1 Fe at 1.93 Å, 1 Li at 2.23 Å
O ×1 at 0.7788 0.5405 0.2137; neighbours 1 P at 1.55 Å, 1 Fe at 1.96 Å, 1 Li at 2.14 Å
O ×1 at 0.3063 0.5732 0.5666; neighbours 1 P at 1.53 Å, 1 Fe at 1.96 Å, 1 Li at 2.02 Å
O ×1 at 0.7493 0.5377 0.7117; neighbours 1 P at 1.54 Å, 1 Fe at 1.96 Å, 1 Li at 2.20 Å
O ×1 at 0.2114 0.4605 0.2838; neighbours 1 P at 1.54 Å, 1 Fe at 1.98 Å, 1 Li at 2.07 Å
O ×1 at 0.7156 0.4274 0.4321; neighbours 1 P at 1.51 Å, 1 Fe at 1.91 Å
O ×1 at 0.1980 0.4617 0.7794; neighbours 1 P at 1.54 Å, 1 Fe at 1.97 Å, 1 Li at 2.11 Å
O ×1 at 0.7569 0.4257 0.9347; neighbours 1 P at 1.51 Å, 1 Fe at 1.93 Å, 1 Li at 2.31 Å
O ×1 at 0.4398 0.3190 0.1061; neighbours 1 P at 1.53 Å, 1 Fe at 1.94 Å, 1 Li at 2.04 Å
O ×1 at 0.0635 0.2967 0.0739; neighbours 1 P at 1.54 Å, 1 Fe at 2.07 Å, 2 Li at 2.07–2.19 Å
O ×1 at 0.4327 0.2993 0.6162; neighbours 1 P at 1.53 Å, 1 Li at 1.95 Å, 1 Fe at 1.99 Å
O ×1 at 0.0596 0.3225 0.5579; neighbours 1 P at 1.54 Å, 1 Li at 1.99 Å, 1 Fe at 2.06 Å
O ×1 at 0.7948 0.1823 0.2526; neighbours 1 C at 1.29 Å, 1 Li at 2.03 Å, 1 Fe at 2.05 Å
O ×1 at 0.2354 0.0898 0.2912; neighbours 1 C at 1.25 Å, 2 Li at 1.93–1.95 Å
O ×1 at 0.8013 0.1826 0.7463; neighbours 1 C at 1.29 Å, 1 Li at 1.98 Å, 1 Fe at 2.06 Å
O ×1 at 0.7300 0.0746 0.0468; neighbours 1 C at 1.30 Å, 1 Li at 1.90 Å, 1 Fe at 2.11 Å
O ×1 at 0.2276 0.0942 0.7980; neighbours 1 C at 1.25 Å, 2 Li at 1.95 Å
O ×1 at 0.7278 0.0731 0.5426; neighbours 1 C at 1.30 Å, 1 Li at 1.90 Å, 1 Fe at 2.12 Å
Volume 129.3 Å³ per formula unit, formation energy -2.160 eV/atom

---

### LiFeCPO7
Space group P1 (No. 1), 44 atoms in the conventional cell
Cell: a = 4.941 Å, b = 8.328 Å, c = 12.610 Å, α = 90.76 °, β = 92.37 °, γ = 94.11 °
Li ×1 at 0.8561 0.8917 0.1271; neighbours 4 O at 1.92–2.06 Å
Li ×1 at 0.2611 0.7238 0.7055; neighbours 4 O at 1.87–2.15 Å
Li ×1 at 0.1651 0.1178 0.3794; neighbours 4 O at 1.94–2.12 Å
Li ×1 at 0.1509 0.1058 0.8757; neighbours 4 O at 1.94–2.14 Å
Fe ×1 at 0.7984 0.6727 0.3766; neighbours 6 O at 1.83–2.09 Å
Fe ×1 at 0.7990 0.6561 0.8757; neighbours 6 O at 1.82–2.15 Å
Fe ×1 at 0.2153 0.3372 0.1286; neighbours 6 O at 1.82–2.13 Å
Fe ×1 at 0.2068 0.3350 0.6251; neighbours 6 O at 1.86–2.01 Å
P ×1 at 0.7424 0.5835 0.1226; neighbours 4 O at 1.52 Å
P ×1 at 0.7401 0.5771 0.6228; neighbours 4 O at 1.51–1.55 Å
P ×1 at 0.2749 0.4290 0.3760; neighbours 4 O at 1.52 Å
P ×1 at 0.2687 0.4138 0.8816; neighbours 4 O at 1.52–1.54 Å
C ×1 at 0.6426 0.9276 0.8621; neighbours 3 O at 1.22–1.34 Å
C ×1 at 0.6502 0.9435 0.3715; neighbours 3 O at 1.22–1.32 Å
C ×1 at 0.3696 0.0661 0.1343; neighbours 3 O at 1.22–1.32 Å
C ×1 at 0.3173 0.0530 0.6326; neighbours 3 O at 1.22–1.30 Å
O ×1 at 0.9064 0.9205 0.3766; neighbours 1 C at 1.29 Å, 1 Li at 2.01 Å, 1 Fe at 2.09 Å
O ×1 at 0.8985 0.9112 0.8759; neighbours 1 C at 1.29 Å, 1 Li at 1.97 Å, 1 Fe at 2.15 Å
O ×1 at 0.4832 0.9407 0.1330; neighbours 1 C at 1.22 Å, 1 Li at 1.92 Å
O ×1 at 0.3757 0.9139 0.6387; neighbours 1 C at 1.22 Å, 1 Li at 1.87 Å
O ×1 at 0.5059 0.7842 0.8471; neighbours 1 C at 1.34 Å, 1 Fe at 1.89 Å, 1 Li at 2.15 Å
O ×1 at 0.5050 0.8043 0.3642; neighbours 1 C at 1.32 Å, 1 Fe at 1.88 Å
O ×1 at 0.7732 0.6911 0.5312; neighbours 1 P at 1.51 Å, 1 Fe at 1.96 Å
O ×1 at 0.7803 0.6979 0.0287; neighbours 1 P at 1.54 Å, 1 Fe at 1.96 Å, 1 Li at 2.03 Å
O ×1 at 0.8427 0.6882 0.2183; neighbours 1 P at 1.52 Å, 1 Fe at 2.02 Å, 1 Li at 2.06 Å
O ×1 at 0.8771 0.6630 0.7225; neighbours 1 P at 1.55 Å, 1 Li at 1.95 Å, 1 Fe at 1.99 Å
O ×1 at 0.1204 0.5793 0.3921; neighbours 1 P at 1.53 Å, 1 Fe at 1.83 Å
O ×1 at 0.1238 0.5694 0.8988; neighbours 1 P at 1.54 Å, 1 Fe at 1.82 Å
O ×1 at 0.4411 0.5267 0.1293; neighbours 1 P at 1.54 Å, 1 Fe at 1.87 Å
O ×1 at 0.4355 0.5357 0.6439; neighbours 1 P at 1.55 Å, 1 Fe at 1.96 Å, 1 Li at 2.00 Å
O ×1 at 0.5735 0.4843 0.3610; neighbours 1 P at 1.53 Å, 1 Fe at 1.86 Å
O ×1 at 0.5721 0.4675 0.8745; neighbours 1 P at 1.54 Å, 1 Fe at 1.86 Å
O ×1 at 0.8976 0.4329 0.1074; neighbours 1 P at 1.53 Å, 1 Fe at 1.82 Å
O ×1 at 0.8721 0.4199 0.6025; neighbours 1 P at 1.53 Å, 1 Fe at 1.86 Å
O ×1 at 0.1650 0.3228 0.2815; neighbours 1 P at 1.53 Å, 1 Fe at 1.96 Å, 1 Li at 2.12 Å
O ×1 at 0.2489 0.3168 0.4701; neighbours 1 P at 1.52 Å, 1 Fe at 1.98 Å, 1 Li at 2.01 Å
O ×1 at 0.1636 0.3189 0.7828; neighbours 1 P at 1.52 Å, 1 Fe at 2.01 Å, 1 Li at 2.14 Å
O ×1 at 0.2229 0.2972 0.9724; neighbours 1 P at 1.53 Å, 1 Li at 2.00 Å, 1 Fe at 2.00 Å
O ×1 at 0.5099 0.2074 0.1424; neighbours 1 C at 1.32 Å, 1 Fe at 1.88 Å
O ×1 at 0.4887 0.1795 0.6401; neighbours 1 C at 1.30 Å, 1 Fe at 1.97 Å
O ×1 at 0.5430 0.0710 0.3721; neighbours 1 C at 1.22 Å, 1 Li at 1.94 Å
O ×1 at 0.5233 0.0507 0.8640; neighbours 1 C at 1.22 Å, 1 Li at 1.94 Å
O ×1 at 0.1123 0.0842 0.1278; neighbours 1 C at 1.29 Å, 1 Li at 1.97 Å, 1 Fe at 2.13 Å
O ×1 at 0.0743 0.1030 0.6181; neighbours 1 C at 1.30 Å, 1 Fe at 2.00 Å
Volume 129.3 Å³ per formula unit, formation energy -1.852 eV/atom